A7X3 (P6_3mc), formation energy in eV/atom (computed, ±0.05 eV/atom)

| A \ X | Ni | Pd | Pt |
| --- | --- | --- | --- |
| La | -0.176 | -0.478 | -0.681 |
| Ce | -0.221 | -0.479 | -0.713 |
| Pr | -0.214 | -0.504 | -0.726 |
| Nd | -0.216 | -0.509 | -0.740 |
| Sm |  | -0.532 | -0.767 |

---

Ni5LaH6 polymorphs (±7 meV/atom)

A) P3m1, 103.7 Å³ per formula unit, energy above the lowest 0 meV/atom; a = 5.326 Å, c = 4.220 Å
   La (0.333, 0.667, 0.907): 12 H at 2.54–2.84 Å
   Ni (0.312, 0.156, 0.499): 3 H at 1.63 Å
   Ni (0.667, 0.333, 0.047): 6 H at 1.65–1.94 Å
   Ni (0.000, 0.000, 0.015): 3 H at 1.66 Å
   H (0.340, 0.170, 0.885): 3 Ni at 1.63–1.66 Å, 2 La at 2.66 Å
   H (0.973, 0.487, 0.362): 3 Ni at 1.64–1.94 Å, 2 La at 2.54–2.84 Å
B) P6mm, 103.8 Å³ per formula unit, energy above the lowest 80 meV/atom; a = 5.433 Å, c = 4.059 Å
   La (0.000, 0.000, 0.894): 12 H at 2.51–3.12 Å
   Ni (0.333, 0.667, 0.993): 3 H at 1.70 Å
   Ni (0.500, 0.000, 0.502): 4 H at 1.66 Å
   H (0.205, 0.411, 0.289): 3 Ni at 1.66–1.70 Å, 2 La at 2.51–3.12 Å

---

Crystal structure (±5 kJ/mol per atom)

### LaNi2
Space group Fd-3m (No. 227), 24 atoms in the conventional cell, origin choice 2
Cell: a = 7.366 Å
La ×8 at 0.8750 0.8750 0.3750; neighbours 12 Ni at 3.05 Å, 4 La at 3.19 Å
Ni ×16 at 0.0000 0.5000 0.5000; neighbours 6 Ni at 2.60 Å, 6 La at 3.05 Å
Volume 50.0 Å³ per formula unit, formation energy -83 kJ/mol

---

NiLa2MnO6 polymorphs (±1.5 kcal/mol)

a) R-3, 114.5 Å³ per formula unit, energy above the lowest 0.3 kcal/mol
   La: 12 O at 2.42–3.08 Å
   Mn: 6 O at 1.89 Å
   Ni: 6 O at 2.02 Å
   O: 1 Mn at 1.89 Å, 1 Ni at 2.02 Å, 4 La at 2.42–3.08 Å

b) Fm-3m, 113.0 Å³ per formula unit, energy above the lowest 8.4 kcal/mol
   La: 12 O at 2.71 Å
   Mn: 6 O at 1.87 Å
   Ni: 6 O at 1.97 Å
   O: 1 Mn at 1.87 Å, 1 Ni at 1.97 Å, 4 La at 2.71 Å

c) P2_1/c, 115.0 Å³ per formula unit, energy above the lowest 0.0 kcal/mol
   La: 12 O at 2.41–3.16 Å
   Mn: 6 O at 1.90 Å
   Ni: 6 O at 2.03 Å
   O: 1 Mn at 1.90 Å, 1 Ni at 2.03 Å, 4 La at 2.45–3.15 Å
   O: 1 Mn at 1.90 Å, 1 Ni at 2.03 Å, 4 La at 2.45–3.16 Å
   O: 1 Mn at 1.90 Å, 1 Ni at 2.03 Å, 4 La at 2.41–3.09 Å

---

NiLaO3 polymorphs (±7 meV/atom)

1) Pm-3m, 54.9 Å³ per formula unit, energy above the lowest 17 meV/atom; a = 3.801 Å
   La (0.500, 0.500, 0.500): 12 O at 2.69 Å
   Ni (0.000, 0.000, 0.000): 6 O at 1.90 Å
   O (0.500, 0.000, 0.000): 2 Ni at 1.90 Å, 4 La at 2.69 Å
2) R-3, 55.9 Å³ per formula unit, energy above the lowest 0 meV/atom; a = 5.454 Å, c = 13.015 Å
   La (0.000, 0.000, 0.250): 12 O at 2.44–3.02 Å
   Ni (0.000, 0.000, 0.500): 6 O at 1.89 Å
   Ni (0.333, 0.667, 0.667): 6 O at 1.98 Å
   O (0.675, 0.784, 0.582): 2 Ni at 1.89–1.98 Å, 4 La at 2.44–3.02 Å

---

Lowest-energy products of mixtures of solids, 0 K

29 La2O3 + 29 OsO2 → 5 Os + 18 La3OsO7 + La4Os6O19   -21.50 ± 0.8 eV
OsTe2 + 2 Cd → Os + 2 CdTe   -1.61 ± 0.19 eV
Dy2O3 + 3 Ca → 2 Dy + 3 CaO   -0.36 ± 0.16 eV
Gd2Se3 + GeSe2: no products of lower energy found
Nd2S3 + Tc: no products of lower energy found
MoS2 + Cr2S3: no products of lower energy found

---

La2O3 + Os: no products of lower energy found

2 SnCl2 + NaCl -> NaSn2Cl5
Formation energies (kcal/mol): SnCl2 -80; NaCl -99; NaSn2Cl5 -259.
ΔE = 1×(-259) − 2×(-80) − 1×(-99) = 0 ± 1.3 kcal/mol

Li2O + Ce2O3: no products of lower energy found

PtTe2 + HgTe: no products of lower energy found

PI3 + ZnI2: no products of lower energy found

3 PdO + 2 Y -> 3 Pd + Y2O3
Formation energies (kcal/mol): PdO -27; Y 0; Pd 0; Y2O3 -460.
ΔE = 3×(0) + 1×(-460) − 3×(-27) − 2×(0) = -379 ± 4 kcal/mol

CeSe2 + Dy2Se3: no products of lower energy found

CaCl2 + Ti: no products of lower energy found

---

Solid-state reactions, energies at 0 K

La2O3 + 2 LuCl3 ⟶ 2 LaCl3 + Lu2O3   -3.84 ± 0.2 eV
Nd2O3 + Lu2Te3 ⟶ Nd2Te3 + Lu2O3   -1.88 ± 0.3 eV
MgBr2 + SrO ⟶ MgO + SrBr2   -2.16 ± 0.08 eV

---

La2O3 + 5 B2O3 -> 2 LaB5O9   −89 ± 11 kcal/mol
Fe2O3 + 5 Rb2O -> 2 Rb5FeO4   −102 ± 8 kcal/mol
Si3N4 + Sr3N2 -> 3 SrSiN2   −101 ± 9 kcal/mol
TlF + GeF2 -> TlGeF3   −11 ± 0.8 kcal/mol
K2S + 3 CdS -> K2Cd3S4   −15 ± 5 kcal/mol
As2O5 + 3 NiO -> Ni3As2O8   −48 ± 5 kcal/mol

---

Bond lengths by coordination number

bond: La(III)–O, Gd(III)–O, Dy(III)–O, Ho(III)–O, Er(III)–O, Tm(III)–O
neighbours: 4, 4, 4, 4, 4, 4
average length, median (Å): 2.29, 2.17, 2.15, 2.14, 2.13, 2.12
average length, middle 80% (Å): 2.23–2.33, 2.16–2.22, 2.15–2.16, 2.14–2.14, 2.13–2.13, 2.12–2.12
crystals: 8, 5, 4, 5, 4, 4
example: Na5LaO4, Na5GdO4, Rb3DyO3, Cs3HoO3, Rb3ErO3, Cs3TmO3